Relaxed crystal structure (calculated, from a machine-learned potential, ±0.7 kcal/mol per atom)

Na5Ca2AlP4O16
Space group Cc (No. 9), 112 atoms in the conventional cell
Cell: a = 10.976 Å, b = 13.875 Å, c = 10.447 Å, β = 119.12 °
Na ×4 at 0.5517 0.1303 0.5576
Na ×4 at 0.2386 0.0149 0.3803
Na ×4 at 0.4363 0.3216 0.7249
Na ×4 at 0.5565 0.3704 0.5141
Na ×4 at 0.7230 0.0059 0.3695
Ca ×4 at 0.5917 0.6069 0.5725
Ca ×4 at 0.5560 0.1089 0.0297
Al ×4 at 0.3342 0.7409 0.6658
P ×4 at 0.2793 0.7519 0.3688
P ×4 at 0.7419 0.7557 0.3955
P ×4 at 0.9015 0.9702 0.2165
P ×4 at 0.4012 0.9560 0.7094
O ×4 at 0.6723 0.1525 0.9063
O ×4 at 0.4416 0.6404 0.7360
O ×4 at 0.7456 0.0207 0.6125
O ×4 at 0.2497 0.8557 0.3160
O ×4 at 0.7151 0.7507 0.2316
O ×4 at 0.4475 0.0203 0.3681
O ×4 at 0.7190 0.7681 0.9758
O ×4 at 0.7205 0.1804 0.2431
O ×4 at 0.4910 0.9953 0.1545
O ×4 at 0.1727 0.8339 0.9163
O ×4 at 0.2456 0.9761 0.6106
O ×4 at 0.4285 0.1541 0.2004
O ×4 at 0.4912 0.4838 0.6581
O ×4 at 0.4386 0.7374 0.4604
O ×4 at 0.9417 0.0101 0.3678
O ×4 at 0.3986 0.7430 0.9991
Volume 347.5 Å³ per formula unit, formation energy -1854 kcal/mol